# Crystal structures (computed, ±0.05 eV/atom)

Li2MoO3
Space group C2 (No. 5), 96 atoms in the conventional cell
Cell: a = 8.251 Å, b = 8.236 Å, c = 12.837 Å, β = 105.66 °
Li ×4 at 0.8304 0.8371 0.4232; neighbours 6 O at 2.00–2.15 Å
Li ×4 at 0.0902 0.1040 0.4183; neighbours 6 O at 2.06–2.19 Å
Li ×4 at 0.1493 0.3500 0.5734; neighbours 6 O at 1.98–2.17 Å
Li ×4 at 0.0818 0.5588 0.9248; neighbours 6 O at 2.01–2.30 Å
Li ×4 at 0.7545 0.0851 0.7483; neighbours 6 O at 2.03–2.16 Å
Li ×4 at 0.8249 0.3344 0.9112; neighbours 6 O at 2.01–2.13 Å
Li ×4 at 0.0038 0.3227 0.2514; neighbours 6 O at 2.00–2.18 Å
Li ×4 at 0.6734 0.3208 0.0758; neighbours 6 O at 2.01–2.18 Å
Mo ×4 at 0.0702 0.0859 0.9292; neighbours 6 O at 1.87–2.17 Å, 1 Mo at 2.40 Å
Mo ×4 at 0.5841 0.0902 0.4038; neighbours 6 O at 1.91–2.12 Å, 2 Mo at 2.56–2.59 Å
Mo ×4 at 0.7368 0.0909 0.2550; neighbours 6 O at 1.98–2.16 Å, 2 Mo at 2.56–2.58 Å
Mo ×4 at 0.5163 0.3127 0.2557; neighbours 6 O at 1.97–2.15 Å, 2 Mo at 2.58 Å
O ×4 at 0.2472 0.3309 0.7477; neighbours 2 Mo at 1.97 Å, 4 Li at 2.08–2.18 Å
O ×4 at 0.8198 0.0768 0.9143; neighbours 2 Mo at 1.97–2.02 Å, 4 Li at 2.01–2.12 Å
O ×4 at 0.9255 0.3116 0.0820; neighbours 1 Mo at 1.87 Å, 5 Li at 2.04–2.13 Å
O ×4 at 0.0058 0.0726 0.7542; neighbours 3 Li at 2.06–2.16 Å, 3 Mo at 2.15–2.17 Å
O ×4 at 0.9840 0.5649 0.2384; neighbours 3 Li at 2.00–2.03 Å, 3 Mo at 2.05–2.07 Å
O ×4 at 0.2694 0.3449 0.2559; neighbours 2 Mo at 2.04 Å, 4 Li at 2.07–2.18 Å
O ×4 at 0.8308 0.0978 0.4149; neighbours 2 Mo at 1.99 Å, 4 Li at 2.06–2.15 Å
O ×4 at 0.5872 0.3379 0.4143; neighbours 2 Mo at 1.97–2.04 Å, 4 Li at 2.01–2.19 Å
O ×4 at 0.6844 0.0786 0.0924; neighbours 4 Li at 2.01–2.15 Å, 2 Mo at 2.02–2.12 Å
O ×4 at 0.9145 0.3586 0.5864; neighbours 1 Mo at 1.91 Å, 5 Li at 1.98–2.10 Å
O ×4 at 0.8508 0.5952 0.4245; neighbours 4 Li at 2.00–2.16 Å, 2 Mo at 2.01–2.12 Å
O ×4 at 0.5668 0.3368 0.9061; neighbours 2 Mo at 2.01–2.07 Å, 4 Li at 2.06–2.30 Å
Volume 52.5 Å³ per formula unit, formation energy -2.225 eV/atom

---

TlIn5S6
Space group P2_1/m (No. 11), 24 atoms in the conventional cell
Cell: a = 8.729 Å, b = 3.901 Å, c = 17.431 Å, β = 94.81 °
Tl ×2 at 0.1164 0.2500 0.7149; neighbours 7 S at 3.11–3.38 Å
In ×2 at 0.8428 0.2500 0.0450; neighbours 6 S at 2.58–2.64 Å
In ×2 at 0.7322 0.2500 0.8142; neighbours 3 S at 2.52–2.55 Å, 1 In at 2.71 Å
In ×2 at 0.4618 0.2500 0.8797; neighbours 5 S at 2.51–3.22 Å, 1 In at 2.71 Å
In ×2 at 0.3899 0.2500 0.3869; neighbours 3 S at 2.48–2.59 Å, 1 In at 2.76 Å
In ×2 at 0.1971 0.2500 0.5047; neighbours 4 S at 2.51–2.96 Å, 1 In at 2.76 Å
S ×2 at 0.7066 0.2500 0.1709; neighbours 3 In at 2.55–2.58 Å, 2 Tl at 3.11 Å
S ×2 at 0.3372 0.2500 0.0041; neighbours 5 In at 2.51–3.22 Å
S ×2 at 0.1950 0.2500 0.2664; neighbours 3 In at 2.52–2.59 Å, 2 Tl at 3.38 Å
S ×2 at 0.9064 0.2500 0.4254; neighbours 3 In at 2.51–2.79 Å, 2 Tl at 3.12 Å
S ×2 at 0.9654 0.2500 0.9124; neighbours 4 In at 2.55–2.64 Å
S ×2 at 0.4424 0.2500 0.6326; neighbours 3 In at 2.48–2.96 Å, 1 Tl at 3.29 Å
Volume 295.7 Å³ per formula unit, formation energy -0.664 eV/atom

---

Ba2WO6
Space group P2_1/c (No. 14), 36 atoms in the conventional cell
Cell: a = 7.668 Å, b = 9.713 Å, c = 9.271 Å, β = 119.74 °
Ba ×4 at 0.6843 0.8486 0.5567; neighbours 9 O at 2.67–2.97 Å
Ba ×4 at 0.1493 0.7900 0.0288; neighbours 9 O at 2.61–3.26 Å
W ×4 at 0.6852 0.9948 0.1909; neighbours 6 O at 1.79–2.21 Å
O ×4 at 0.5324 0.1192 0.9844; neighbours 2 W at 1.99–2.07 Å, 2 Ba at 2.65–2.69 Å
O ×4 at 0.7906 0.8399 0.3143; neighbours 1 W at 1.82 Å, 3 Ba at 2.75–2.79 Å
O ×4 at 0.9018 0.1092 0.2663; neighbours 1 W at 1.83 Å, 3 Ba at 2.74–2.79 Å
O ×4 at 0.8301 0.9263 0.0478; neighbours 1 W at 2.21 Å, 3 Ba at 2.86–2.91 Å
O ×4 at 0.5732 0.0670 0.3033; neighbours 1 W at 1.79 Å, 3 Ba at 2.89–2.97 Å
O ×4 at 0.3055 0.8991 0.3243; neighbours 4 Ba at 2.61–3.26 Å
Volume 149.9 Å³ per formula unit, formation energy -2.371 eV/atom

---

K2NaScCl6
Space group Fm-3m (No. 225), 40 atoms in the conventional cell
Cell: a = 10.214 Å
K ×8 at 0.2500 0.7500 0.2500; neighbours 12 Cl at 3.61 Å
Na ×4 at 0.5000 0.5000 0.5000; neighbours 6 Cl at 2.65 Å
Sc ×4 at 0.0000 0.5000 0.5000; neighbours 6 Cl at 2.46 Å
Cl ×24 at 0.2407 0.5000 0.5000; neighbours 1 Sc at 2.46 Å, 1 Na at 2.65 Å, 4 K at 3.61 Å
Volume 266.4 Å³ per formula unit, formation energy -2.340 eV/atom

---

MgFe4O4F4
Space group P1 (No. 1), 13 atoms in the conventional cell
Cell: a = 5.104 Å, b = 5.272 Å, c = 5.957 Å, α = 84.59 °, β = 87.99 °, γ = 73.29 °
Mg ×1 at 0.5433 0.9474 0.2624; neighbours 3 F at 1.91–2.03 Å, 3 O at 2.07–2.16 Å
Fe ×1 at 0.9904 0.1100 0.0033; neighbours 3 O at 1.87–1.93 Å, 3 F at 2.03–2.22 Å
Fe ×1 at 0.0660 0.0158 0.5388; neighbours 3 O at 1.88–1.95 Å, 3 F at 1.97–2.42 Å
Fe ×1 at 0.4308 0.4285 0.7386; neighbours 3 O at 1.97–2.04 Å, 1 F at 2.20 Å
Fe ×1 at 0.3115 0.4976 0.2296; neighbours 3 O at 1.96–2.08 Å, 2 F at 2.05–2.12 Å
O ×1 at 0.1250 0.2500 0.7386; neighbours 3 Fe at 1.87–2.04 Å
O ×1 at 0.1455 0.2048 0.2633; neighbours 3 Fe at 1.93–1.96 Å, 1 Mg at 2.09 Å
O ×1 at 0.3774 0.7107 0.4887; neighbours 3 Fe at 1.95–2.08 Å, 1 Mg at 2.07 Å
O ×1 at 0.6060 0.2650 0.0297; neighbours 3 Fe at 1.90–2.07 Å, 1 Mg at 2.16 Å
F ×1 at 0.3928 0.8025 0.0277; neighbours 1 Mg at 1.93 Å, 2 Fe at 2.05–2.22 Å
F ×1 at 0.6543 0.1508 0.4979; neighbours 2 Fe at 2.03–2.20 Å, 1 Mg at 2.03 Å
F ×1 at 0.9558 0.8253 0.8087; neighbours 2 Fe at 1.97–2.03 Å
F ×1 at 0.9291 0.7917 0.2476; neighbours 1 Mg at 1.91 Å, 3 Fe at 2.12–2.42 Å
Volume 152.8 Å³ per formula unit, formation energy -2.160 eV/atom

---

K2Al2Si3O12
Space group Fdd2 (No. 43), 152 atoms in the conventional cell
Cell: a = 17.633 Å, b = 18.717 Å, c = 6.576 Å
K ×16 at 0.9819 0.6886 0.2991; neighbours 9 O at 2.82–3.52 Å
Al ×16 at 0.5387 0.9053 0.8624; neighbours 4 O at 1.73–1.75 Å
Si ×8 at 0.7500 0.7500 0.2316; neighbours 4 O at 1.60–1.62 Å
Si ×16 at 0.6011 0.5333 0.6064; neighbours 4 O at 1.60–1.64 Å
O ×16 at 0.7264 0.6812 0.3626; neighbours 1 Si at 1.60 Å, 1 Al at 1.73 Å, 1 K at 3.05 Å
O ×16 at 0.5638 0.8151 0.8751; neighbours 1 Si at 1.62 Å, 1 Al at 1.75 Å, 2 K at 2.82–2.90 Å
O ×16 at 0.6062 0.9577 0.9895; neighbours 1 Si at 1.61 Å, 1 Al at 1.75 Å, 1 K at 2.90 Å
O ×16 at 0.9547 0.9105 0.4994; neighbours 1 Si at 1.60 Å, 1 Al at 1.74 Å, 1 K at 2.93 Å
O ×16 at 0.8222 0.7287 0.0906; neighbours 2 Si at 1.62 Å, 2 K at 3.22–3.52 Å
O ×16 at 0.6507 0.8986 0.3687; neighbours 2 K at 2.89–3.04 Å
Volume 271.3 Å³ per formula unit, formation energy -2.566 eV/atom

---

Ca3Mn2Si3O12
Space group I4_1/acd (No. 142), 160 atoms in the conventional cell, origin choice 2
Cell: a = 11.852 Å, c = 12.334 Å
Ca ×16 at 0.8788 0.5000 0.2500; neighbours 8 O at 2.31–2.56 Å
Ca ×8 at 0.0000 0.7500 0.3750; neighbours 8 O at 2.41–2.43 Å
Mn ×16 at 0.0000 0.0000 0.0000; neighbours 6 O at 1.95–2.12 Å
Si ×8 at 0.5000 0.7500 0.3750; neighbours 4 O at 1.64 Å
Si ×16 at 0.3735 0.0000 0.2500; neighbours 4 O at 1.62–1.66 Å
O ×32 at 0.5971 0.7034 0.7908; neighbours 1 Si at 1.64 Å, 1 Mn at 1.96 Å, 2 Ca at 2.41–2.48 Å
O ×32 at 0.8024 0.2084 0.0903; neighbours 1 Si at 1.62 Å, 1 Mn at 2.12 Å, 2 Ca at 2.31–2.43 Å
O ×32 at 0.7147 0.4031 0.2026; neighbours 1 Si at 1.66 Å, 1 Mn at 1.95 Å, 2 Ca at 2.33–2.56 Å
Volume 216.6 Å³ per formula unit, formation energy -3.071 eV/atom

---

Mg2Ce
Space group P-6m2 (No. 187), 6 atoms in the conventional cell
Cell: a = 3.208 Å, c = 16.977 Å
Ce ×2 at 0.6667 0.3333 0.6751; neighbours 6 Ce at 3.21 Å, 6 Mg at 3.45–3.50 Å
Mg ×1 at 0.6667 0.3333 0.0000; neighbours 12 Mg at 3.19 Å
Mg ×2 at 0.3333 0.6667 0.8468; neighbours 9 Mg at 3.19 Å, 3 Ce at 3.45 Å
Mg ×1 at 0.3333 0.6667 0.5000; neighbours 6 Mg at 3.21 Å, 6 Ce at 3.50 Å
Volume 75.7 Å³ per formula unit, formation energy -0.043 eV/atom